## Crystal structure (computed, machine-learned potential, ±3 kJ/mol per atom)

RbK2RuF6
Space group I4/mmm (No. 139), 20 atoms in the conventional cell
Cell: a = 6.377 Å, c = 9.141 Å
K ×4 at 0.0000 0.5000 0.2500; neighbours 12 F at 3.20–3.22 Å
Rb ×2 at 0.5000 0.5000 0.0000; neighbours 6 F at 2.55 Å
Ru ×2 at 0.0000 0.0000 0.0000; neighbours 6 F at 1.96–2.02 Å
F ×8 at 0.7175 0.2825 0.5000; neighbours 1 Ru at 1.96 Å, 1 Rb at 2.55 Å, 4 K at 3.22 Å
F ×4 at 0.0000 0.0000 0.2205; neighbours 1 Ru at 2.02 Å, 1 Rb at 2.55 Å, 4 K at 3.20 Å
Volume 185.8 Å³ per formula unit, formation energy -2388 kJ/mol